Crystal structures (computed, ±1.2 kcal/mol per atom)

### YCo4B4
Space group P4_2/nmc (No. 137), 18 atoms in the conventional cell, origin choice 2
Cell: a = 5.003 Å, c = 6.973 Å
Y ×2 at 0.7500 0.2500 0.2500; neighbours 12 Co at 2.82–2.96 Å, 12 B at 2.87–2.89 Å
Co ×8 at 0.0038 0.7500 0.1135; neighbours 5 B at 2.05–2.10 Å, 6 Co at 2.46–2.96 Å, 3 Y at 2.82–2.96 Å
B ×8 at 0.5757 0.7500 0.4083; neighbours 1 B at 1.74 Å, 5 Co at 2.05–2.10 Å, 3 Y at 2.87–2.89 Å
Volume 87.3 Å³ per formula unit, formation energy -98 kcal/mol
Same arrangement of atoms: GdRh4B4, LuCo4B4, DyRh4B4, NdRh4B4

### YbCo3B2
Space group P6/mmm (No. 191), 6 atoms in the conventional cell
Cell: a = 4.972 Å, c = 2.992 Å
Yb ×1 at 0.0000 0.0000 0.0000; neighbours 6 B at 2.87 Å, 12 Co at 2.90 Å, 2 Yb at 2.99 Å
Co ×3 at 0.5000 0.0000 0.5000; neighbours 4 B at 2.07 Å, 6 Co at 2.49–2.99 Å, 4 Yb at 2.90 Å
B ×2 at 0.3333 0.6667 0.0000; neighbours 6 Co at 2.07 Å, 3 Yb at 2.87 Å
Volume 64.0 Å³ per formula unit, formation energy -51 kcal/mol
Same arrangement of atoms: ZrCo3B2, LaRu3Si2, YCo3B2, NdRh3B2